## Fe7Ge4 polymorphs (calculated, ±7 kJ/mol)

A) P6_3/mmc, 139.1 Å³ per formula unit, energy above the lowest 0.0 kJ/mol; a = 8.039 Å, c = 4.970 Å
   Fe (0.321, 0.161, 0.750): 5 Ge at 2.40–2.52 Å, 10 Fe at 2.56–3.34 Å
   Fe (0.000, 0.000, 0.500): 8 Fe at 2.49–2.56 Å, 6 Ge at 2.90 Å
   Fe (0.000, 0.500, 0.500): 6 Fe at 2.49–2.67 Å, 6 Ge at 2.51–2.63 Å
   Ge (0.623, 0.812, 0.750): 10 Fe at 2.45–2.90 Å
   Ge (0.667, 0.333, 0.750): 9 Fe at 2.40–2.63 Å

B) P-6m2, 142.6 Å³ per formula unit, energy above the lowest 22.0 kJ/mol; a = 4.060 Å, c = 9.984 Å
   Fe (0.000, 0.000, 0.875): 5 Fe at 2.49–2.61 Å, 6 Ge at 2.64 Å
   Fe (0.000, 0.000, 0.376): 8 Fe at 2.47–2.72 Å, 6 Ge at 2.65–2.68 Å
   Fe (0.667, 0.333, 0.500): 5 Ge at 2.34–2.53 Å, 12 Fe at 2.65–3.51 Å
   Fe (0.333, 0.667, 0.761): 5 Ge at 2.35–2.61 Å, 9 Fe at 2.61–3.51 Å
   Ge (0.667, 0.333, 0.753): 10 Fe at 2.35–2.68 Å
   Ge (0.333, 0.667, 0.000): 8 Fe at 2.39–2.65 Å
   Ge (0.333, 0.667, 0.500): 11 Fe at 2.34–2.65 Å

## LiFeGe2O6 polymorphs (±7 meV/atom)

A) P2_1/c, 109.2 Å³ per formula unit, relative energy 0 meV/atom; a = 9.559 Å, b = 8.773 Å, c = 5.351 Å, β = 103.1 °
   Li: 6 O at 2.03–2.42 Å
   Fe: 6 O at 1.89–2.12 Å
   Ge: 4 O at 1.71–1.76 Å
   O: 1 to 2 Ge at 1.71–1.76 Å, 0 to 2 Fe at 1.89–2.12 Å, 1 Li at 2.03–2.42 Å
B) C2/c, 111.8 Å³ per formula unit, relative energy 8 meV/atom; a = 10.145 Å, b = 8.535 Å, c = 5.514 Å, β = 110.5 °
   Li: 4 O at 2.08–2.17 Å
   Fe: 6 O at 1.89–2.09 Å
   Ge: 4 O at 1.71–1.76 Å
   O: 1 to 2 Ge at 1.71–1.76 Å, 0 to 2 Fe at 1.89–2.09 Å, 0 to 1 Li at 2.08–2.17 Å
C) C2/c, 106.9 Å³ per formula unit, relative energy 6 meV/atom; a = 9.610 Å, b = 8.788 Å, c = 5.190 Å, β = 102.7 °
   Li: 6 O at 2.08–2.33 Å
   Fe: 6 O at 1.93–2.11 Å
   Ge: 4 O at 1.72–1.76 Å
   O: 1 to 2 Ge at 1.72–1.76 Å, 0 to 2 Fe at 1.93–2.11 Å, 1 Li at 2.08–2.33 Å

## Fe2Ge polymorphs (±1.9 kJ/mol)

A) P-3m1, 36.3 Å³ per formula unit, relative energy 0.0 kJ/mol; a = 4.087 Å, c = 5.020 Å
   Fe (0.000, 0.000, 0.000): 8 Fe at 2.51–2.56 Å, 6 Ge at 2.78 Å
   Fe (0.000, 0.000, 0.500): 8 Fe at 2.51–2.81 Å, 6 Ge at 2.58 Å
   Fe (0.667, 0.333, 0.803): 5 Ge at 2.41–2.56 Å, 9 Fe at 2.56–3.08 Å
   Ge (0.667, 0.333, 0.293): 11 Fe at 2.41–2.78 Å
B) P-3m1, 37.3 Å³ per formula unit, relative energy 17.5 kJ/mol; a = 4.035 Å, c = 2.648 Å
   Fe (0.667, 0.333, 0.840): 8 Fe at 2.48–2.95 Å, 6 Ge at 2.50–2.91 Å
   Ge (0.000, 0.000, 0.500): 12 Fe at 2.50–2.91 Å, 2 Ge at 2.65 Å

## Crystal structures (±0.07 eV/atom)

U3Fe2Ge7
Space group Cmmm (No. 65), 24 atoms in the conventional cell
Cell: a = 4.140 Å, b = 24.914 Å, c = 4.139 Å
U ×2 at 0.0000 0.0000 0.0000; neighbours 12 Ge at 2.93–3.00 Å, 2 Fe at 3.19 Å, 4 U at 4.14 Å
U ×4 at 0.5000 0.1839 0.5000; neighbours 10 Ge at 3.07–3.18 Å, 4 Fe at 3.24 Å, 6 U at 3.89–4.14 Å
Fe ×4 at 0.5000 0.3721 0.0000; neighbours 5 Ge at 2.31 Å, 5 U at 3.19–3.24 Å
Ge ×2 at 0.5000 0.0000 0.5000; neighbours 4 U at 2.93 Å
Ge ×4 at 0.5000 0.2795 0.0000; neighbours 1 Fe at 2.31 Å, 2 Ge at 2.54 Å, 6 U at 3.07–3.16 Å
Ge ×4 at 0.5000 0.0869 0.0000; neighbours 2 Fe at 2.31 Å, 4 U at 3.00–3.18 Å
Ge ×4 at 0.5000 0.4129 0.5000; neighbours 2 Fe at 2.31 Å, 4 U at 3.00–3.18 Å
Volume 213.5 Å³ per formula unit, formation energy −0.432 eV/atom

V2FeGe
Space group Ama2 (No. 40), 16 atoms in the conventional cell
Cell: a = 4.629 Å, b = 6.609 Å, c = 6.597 Å
V ×4 at 0.0000 0.0000 0.4965; neighbours 6 V at 2.31–2.91 Å, 4 Ge at 2.60 Å, 4 Fe at 2.83–2.90 Å
V ×4 at 0.2500 0.1172 0.1238; neighbours 4 Fe at 2.29–2.83 Å, 4 Ge at 2.59–2.63 Å, 6 V at 2.79–2.91 Å
Fe ×4 at 0.2500 0.3717 0.3781; neighbours 8 V at 2.29–2.90 Å, 4 Ge at 2.57–2.61 Å, 2 Fe at 2.87 Å
Ge ×4 at 0.7500 0.7568 0.7517; neighbours 4 Fe at 2.57–2.61 Å, 8 V at 2.59–2.63 Å
Volume 50.5 Å³ per formula unit, formation energy −0.283 eV/atom

## GeH4 polymorphs (±3 kJ/mol)

A) P1, 68.0 Å³ per formula unit, relative energy 86.2 kJ/mol; a = 4.700 Å, b = 4.735 Å, c = 6.349 Å, α = 102.6 °, β = 92.7 °, γ = 98.3 °
   Ge: 3 H at 1.61–1.82 Å, 1 Ge at 2.77 Å
   H: 0 to 2 Ge at 1.61–1.82 Å

B) P1, 67.3 Å³ per formula unit, relative energy 129.0 kJ/mol; a = 2.811 Å, b = 3.921 Å, c = 6.110 Å, α = 89.9 °, β = 89.5 °, γ = 89.5 °
   Ge: 3 H at 1.59–1.80 Å, 2 Ge at 2.81 Å
   H: 0 to 2 Ge at 1.59–1.80 Å

C) P1, 97.2 Å³ per formula unit, relative energy 83.9 kJ/mol; a = 3.920 Å, b = 6.919 Å, c = 7.269 Å, α = 80.8 °, β = 88.7 °, γ = 88.1 °
   Ge: 2 Ge at 2.33 Å

D) P1, 61.0 Å³ per formula unit, relative energy 0.0 kJ/mol; a = 2.704 Å, b = 2.725 Å, c = 16.580 Å, α = 90.1 °, β = 93.9 °, γ = 90.1 °
   Ge: 6 Ge at 2.70–2.73 Å
   H: 1 H at 0.74 Å

E) P-1, 67.4 Å³ per formula unit, relative energy 3.7 kJ/mol; a = 4.702 Å, b = 7.691 Å, c = 7.781 Å, α = 73.3 °, β = 90.0 °, γ = 89.8 °
   Ge: 4 H at 1.52 Å
   H: 1 Ge at 1.52 Å

F) P2_12_12_1, 66.3 Å³ per formula unit, relative energy 3.1 kJ/mol; a = 4.497 Å, b = 7.336 Å, c = 8.044 Å
   Ge: 4 H at 1.52 Å
   H: 1 Ge at 1.52 Å